## Relaxed crystal structure (calculated, machine-learned potential, ±1.2 kcal/mol per atom)

### V3Si
Space group Immm (No. 71), 8 atoms in the conventional cell
Cell: a = 3.206 Å, b = 4.059 Å, c = 8.048 Å
V ×2 at 0.0000 0.0000 0.5000
V ×4 at 0.5000 0.0000 0.7409
Si ×2 at 0.5000 0.5000 0.5000
Volume 52.4 Å³ per formula unit, formation energy -30 kcal/mol